Crystal structures (calculated, ±0.05 eV per atom)

SrN2
Space group I4/mmm (No. 139), 6 atoms in the conventional cell
Cell: a = 3.787 Å, c = 6.250 Å
Sr ×2 at 0.5000 0.5000 0.5000; neighbours 10 N at 2.50–2.75 Å
N ×4 at 0.0000 0.0000 0.6000; neighbours 1 N at 1.25 Å, 5 Sr at 2.50–2.75 Å
Volume 44.8 Å³ per formula unit, formation energy -1.34 eV per formula unit

Mg6TiCd
Space group Amm2 (No. 38), 16 atoms in the conventional cell
Cell: a = 4.950 Å, b = 6.259 Å, c = 10.950 Å
Mg ×4 at 0.5000 0.2526 0.0810; neighbours 8 Mg at 3.07–3.19 Å, 2 Cd at 3.09 Å, 2 Ti at 3.13–3.18 Å
Mg ×2 at 0.5000 0.0000 0.3339; neighbours 10 Mg at 3.06–3.19 Å, 2 Ti at 3.13 Å
Mg ×4 at 0.0000 0.7430 0.4154; neighbours 8 Mg at 3.04–3.22 Å, 2 Cd at 3.05–3.26 Å, 2 Ti at 3.05 Å
Mg ×2 at 0.0000 0.0000 0.1696; neighbours 10 Mg at 3.06–3.17 Å, 2 Cd at 3.13 Å
Ti ×2 at 0.5000 0.5000 0.3295; neighbours 2 Cd at 3.00 Å, 10 Mg at 3.05–3.18 Å
Cd ×2 at 0.0000 0.5000 0.1744; neighbours 2 Ti at 3.00 Å, 10 Mg at 3.05–3.26 Å
Volume 169.6 Å³ per formula unit, formation energy 0.49 eV per formula unit

Ag4Hg5S5IBrCl2
Space group P2 (No. 3), 36 atoms in the conventional cell
Cell: a = 12.067 Å, b = 4.253 Å, c = 17.325 Å, β = 90.64 °
Ag ×2 at 0.8091 0.5979 0.5780; neighbours 1 Cl at 2.52 Å, 1 S at 2.70 Å, 2 I at 2.74–2.95 Å
Ag ×2 at 0.6905 0.4112 0.0829; neighbours 1 Cl at 2.54 Å, 2 Br at 2.61–2.87 Å, 1 S at 2.71 Å
Ag ×2 at 0.6102 0.8613 0.6876; neighbours 3 S at 2.52–2.58 Å, 1 I at 2.93 Å
Ag ×2 at 0.8907 0.1272 0.1865; neighbours 3 S at 2.52–2.60 Å, 1 Br at 2.86 Å
Hg ×2 at 0.0801 0.0097 0.5927; neighbours 3 S at 2.36–3.11 Å, 1 Cl at 3.14 Å, 1 I at 3.44 Å
Hg ×2 at 0.4248 0.9963 0.0918; neighbours 3 S at 2.35–3.06 Å, 1 Cl at 3.15 Å, 1 Br at 3.39 Å
Hg ×1 at 0.0000 0.6602 0.0000; neighbours 2 S at 2.36 Å, 4 Cl at 3.10–3.19 Å
Hg ×1 at 0.5000 0.3373 0.5000; neighbours 2 S at 2.36 Å, 4 Cl at 3.08–3.18 Å
Hg ×2 at 0.8247 0.6177 0.8437; neighbours 2 S at 2.35 Å, 1 Cl at 3.14 Å, 2 I at 3.43–3.51 Å
Hg ×2 at 0.6697 0.3789 0.3386; neighbours 2 S at 2.34 Å, 1 Cl at 3.14 Å, 1 Br at 3.43 Å
S ×2 at 0.1388 0.3970 0.6818; neighbours 3 Hg at 2.34–3.11 Å, 1 Ag at 2.58 Å
S ×2 at 0.3679 0.6029 0.1781; neighbours 3 Hg at 2.35–3.06 Å, 1 Ag at 2.58 Å
S ×2 at 0.0177 0.6393 0.8647; neighbours 2 Hg at 2.36 Å, 2 Ag at 2.52–2.60 Å
S ×2 at 0.4793 0.3537 0.3642; neighbours 2 Hg at 2.35–2.36 Å, 2 Ag at 2.52–2.57 Å
S ×1 at 0.0000 0.6652 0.5000; neighbours 2 Hg at 2.37 Å, 2 Ag at 2.70 Å
S ×1 at 0.5000 0.3452 0.0000; neighbours 2 Hg at 2.36 Å, 2 Ag at 2.71 Å
I ×2 at 0.8336 0.1324 0.6857; neighbours 3 Ag at 2.74–2.95 Å, 3 Hg at 3.43–3.51 Å
Br ×2 at 0.6717 0.8718 0.1818; neighbours 3 Ag at 2.61–2.87 Å, 2 Hg at 3.39–3.43 Å
Cl ×2 at 0.6870 0.8540 0.4771; neighbours 1 Ag at 2.52 Å, 4 Hg at 3.08–3.18 Å
Cl ×2 at 0.8095 0.1448 0.9821; neighbours 1 Ag at 2.54 Å, 4 Hg at 3.10–3.19 Å
Volume 444.5 Å³ per formula unit, formation energy -7.06 eV per formula unit

W2C
Space group P-31m (No. 162), 9 atoms in the conventional cell
Cell: a = 5.206 Å, c = 4.753 Å
W ×6 at 0.6671 0.6671 0.2474; neighbours 3 C at 2.09–2.11 Å, 12 W at 2.92–3.01 Å
C ×1 at 0.0000 0.0000 0.0000; neighbours 6 W at 2.09 Å
C ×2 at 0.6667 0.3333 0.5000; neighbours 6 W at 2.11 Å
Volume 37.2 Å³ per formula unit, formation energy -0.08 eV per formula unit

Cd3Cr7In2S16
Space group Pm (No. 6), 28 atoms in the conventional cell
Cell: a = 7.413 Å, b = 7.299 Å, c = 10.163 Å, β = 91.28 °
Cr ×1 at 0.2499 0.5000 0.1307; neighbours 4 S at 2.35–2.43 Å
Cr ×2 at 0.7497 0.7484 0.2471; neighbours 6 S at 2.39–2.45 Å
Cr ×2 at 0.2502 0.2516 0.7534; neighbours 6 S at 2.40–2.45 Å
Cr ×1 at 0.4989 0.0000 0.0014; neighbours 6 S at 2.41–2.43 Å
Cr ×1 at 0.9999 0.5000 0.4972; neighbours 6 S at 2.41–2.49 Å
Cd ×1 at 0.2553 0.0000 0.3713; neighbours 4 S at 2.48 Å
Cd ×1 at 0.7546 0.5000 0.8726; neighbours 4 S at 2.47–2.50 Å
Cd ×1 at 0.7457 0.0000 0.6278; neighbours 4 S at 2.49–2.52 Å
In ×1 at 0.0044 0.0000 0.0032; neighbours 6 S at 2.54–2.58 Å
In ×1 at 0.4968 0.5000 0.4968; neighbours 6 S at 2.57–2.62 Å
S ×2 at 0.2348 0.7275 0.5162; neighbours 2 Cr at 2.41 Å, 1 Cd at 2.48 Å, 1 In at 2.57 Å
S ×2 at 0.7368 0.2245 0.0129; neighbours 2 Cr at 2.39–2.41 Å, 1 Cd at 2.47 Å, 1 In at 2.58 Å
S ×1 at 0.9609 0.0000 0.2507; neighbours 2 Cr at 2.41 Å, 1 Cd at 2.48 Å, 1 In at 2.54 Å
S ×1 at 0.4629 0.5000 0.7483; neighbours 2 Cr at 2.40 Å, 1 Cd at 2.48 Å, 1 In at 2.57 Å
S ×1 at 0.5335 0.0000 0.2381; neighbours 3 Cr at 2.41–2.44 Å, 1 Cd at 2.49 Å
S ×1 at 0.0314 0.5000 0.7362; neighbours 3 Cr at 2.44 Å, 1 Cd at 2.50 Å
S ×2 at 0.7619 0.2750 0.4828; neighbours 2 Cr at 2.40 Å, 1 Cd at 2.49 Å, 1 In at 2.57 Å
S ×2 at 0.2656 0.7669 0.9944; neighbours 3 Cr at 2.39–2.45 Å, 1 In at 2.58 Å
S ×1 at 0.0383 0.0000 0.7539; neighbours 2 Cr at 2.42 Å, 1 Cd at 2.49 Å, 1 In at 2.55 Å
S ×1 at 0.5317 0.5000 0.2407; neighbours 3 Cr at 2.35–2.43 Å, 1 In at 2.62 Å
S ×1 at 0.4665 0.0000 0.7643; neighbours 3 Cr at 2.42–2.44 Å, 1 Cd at 2.52 Å
S ×1 at 0.9713 0.5000 0.2530; neighbours 4 Cr at 2.43–2.49 Å
Volume 549.8 Å³ per formula unit, formation energy -23.78 eV per formula unit

KGa3
Space group I-4m2 (No. 119), 24 atoms in the conventional cell
Cell: a = 6.238 Å, c = 14.724 Å
K ×4 at 0.0000 0.0000 0.3766; neighbours 16 Ga at 3.63–4.04 Å, 3 K at 3.63 Å
K ×2 at 0.5000 0.0000 0.2500; neighbours 12 Ga at 3.51–3.69 Å, 4 K at 3.63 Å
Ga ×8 at 0.7944 0.5000 0.5281; neighbours 6 Ga at 2.56–2.78 Å, 5 K at 3.51–4.04 Å
Ga ×8 at 0.5000 0.3064 0.6436; neighbours 5 Ga at 2.42–2.78 Å, 5 K at 3.64–3.69 Å
Ga ×2 at 0.0000 0.5000 0.2500; neighbours 4 Ga at 2.47 Å, 4 K at 3.63 Å
Volume 95.5 Å³ per formula unit, formation energy -0.74 eV per formula unit